Crystal structures (calculated, ±0.05 eV per atom)

### CeTm3S6
Space group P2_1/m (No. 11), 20 atoms in the conventional cell
Cell: a = 10.907 Å, b = 3.944 Å, c = 11.202 Å, β = 108.63 °
Ce ×2; neighbours 8 S at 2.90–3.02 Å
Tm ×2; neighbours 7 S at 2.67–2.87 Å
Tm ×2; neighbours 6 S at 2.63–2.74 Å
Tm ×2; neighbours 6 S at 2.62–2.75 Å
S ×2; neighbours 4 Tm at 2.63–2.84 Å
S ×2; neighbours 3 Tm at 2.62–2.68 Å, 1 Ce at 2.96 Å
S ×2; neighbours 4 Tm at 2.66–2.74 Å
S ×2; neighbours 3 Tm at 2.69–2.75 Å, 2 Ce at 3.02 Å
S ×2; neighbours 3 Tm at 2.73–2.82 Å, 2 Ce at 3.01 Å
S ×2; neighbours 2 Tm at 2.87 Å, 3 Ce at 2.90–2.93 Å
Volume 228.3 Å³ per formula unit, formation energy -24.17 eV per formula unit

---

### MgCd2Co4O8
Space group Cm (No. 8), 30 atoms in the conventional cell
Cell: a = 10.216 Å, b = 5.845 Å, c = 7.342 Å, β = 133.25 °
Mg ×2; neighbours 6 O at 2.01–2.16 Å
Cd ×2; neighbours 4 O at 2.01–2.18 Å
Cd ×2; neighbours 6 O at 2.30–2.41 Å
Co ×2; neighbours 6 O at 1.95–2.14 Å
Co ×2; neighbours 4 O at 1.93–2.04 Å
Co ×4; neighbours 6 O at 1.86–1.99 Å
O ×4; neighbours 2 Co at 1.95–2.14 Å, 1 Mg at 2.04 Å, 2 Cd at 2.18–2.30 Å
O ×4; neighbours 3 Co at 1.99–2.09 Å, 1 Mg at 2.16 Å, 1 Cd at 2.35 Å
O ×2; neighbours 3 Co at 1.86–1.95 Å, 1 Cd at 2.01 Å
O ×2; neighbours 3 Co at 1.93 Å, 1 Mg at 2.01 Å
O ×2; neighbours 3 Co at 1.94–2.03 Å, 2 Cd at 2.16–2.41 Å
O ×2; neighbours 3 Co at 1.99–2.04 Å, 1 Mg at 2.14 Å, 1 Cd at 2.37 Å
Volume 159.6 Å³ per formula unit, formation energy -21.54 eV per formula unit

---

### Mo3WTe2Se4S2
Space group P3m1 (No. 156), 12 atoms in the conventional cell
Cell: a = 3.297 Å, c = 35.818 Å
Te ×1; neighbours 3 Mo at 2.68 Å, 6 Te at 3.30 Å
Te ×1; neighbours 3 Mo at 2.68 Å, 6 Te at 3.30 Å
Mo ×1; neighbours 6 S at 2.43 Å
Mo ×1; neighbours 6 Te at 2.68 Å, 6 Mo at 3.30 Å
Mo ×1; neighbours 6 Se at 2.52 Å
W ×1; neighbours 6 Se at 2.53 Å
Se ×1; neighbours 3 Mo at 2.52 Å
Se ×1; neighbours 3 W at 2.53 Å
Se ×1; neighbours 3 Mo at 2.52 Å
Se ×1; neighbours 3 W at 2.53 Å
S ×1; neighbours 3 Mo at 2.43 Å
S ×1; neighbours 3 Mo at 2.44 Å
Volume 337.2 Å³ per formula unit, formation energy -7.35 eV per formula unit

---

### EuH3CSO7
Space group P4_1 (No. 76), 52 atoms in the conventional cell
Cell: a = 6.881 Å, c = 11.510 Å
Eu ×4; neighbours 9 O at 2.32–2.64 Å
H ×4; neighbours 1 O at 0.97 Å
H ×4; neighbours 1 O at 0.97 Å
H ×4; neighbours 1 C at 1.09 Å
C ×4; neighbours 1 H at 1.09 Å, 2 O at 1.25 Å
S ×4; neighbours 4 O at 1.46–1.49 Å
O ×4; neighbours 1 S at 1.47 Å, 1 Eu at 2.37 Å
O ×4; neighbours 1 S at 1.46 Å, 1 Eu at 2.38 Å
O ×4; neighbours 1 S at 1.49 Å, 1 Eu at 2.39 Å
O ×4; neighbours 1 S at 1.46 Å, 1 Eu at 2.32 Å
O ×4; neighbours 1 C at 1.25 Å, 2 Eu at 2.56–2.64 Å
O ×4; neighbours 1 C at 1.27 Å, 2 Eu at 2.54–2.62 Å
O ×4; neighbours 2 H at 0.97 Å, 1 Eu at 2.45 Å
Volume 136.2 Å³ per formula unit, formation energy -23.19 eV per formula unit